## Polymorphs of CaLaFeBiO6 (computed, ±7 meV/atom)

1) Pc, 131.7 Å³ per formula unit, relative energy 0 meV/atom; a = 5.608 Å, b = 5.832 Å, c = 9.777 Å, β = 124.5 °
   Ca: 8 O at 2.35–2.88 Å
   La: 9 O at 2.39–3.34 Å
   Fe: 6 O at 2.01–2.06 Å
   Bi: 6 O at 2.17–2.22 Å
   O: 1 Fe at 2.01–2.06 Å, 1 Bi at 2.17–2.22 Å, 1 to 2 Ca at 2.35–2.88 Å, 1 to 2 La at 2.39–3.34 Å
2) F-43m, 134.5 Å³ per formula unit, relative energy 203 meV/atom; a = 8.133 Å
   Ca: 12 O at 2.88 Å
   La: 12 O at 2.88 Å
   Fe: 6 O at 1.95 Å
   Bi: 6 O at 2.12 Å
   O: 1 Fe at 1.95 Å, 1 Bi at 2.12 Å, 2 La at 2.88 Å, 2 Ca at 2.88 Å
3) Pc, 140.0 Å³ per formula unit, relative energy 96 meV/atom; a = 5.811 Å, b = 5.751 Å, c = 10.019 Å, β = 123.2 °
   Ca: 7 O at 2.34–3.01 Å
   La: 6 O at 2.31–2.54 Å
   Fe: 6 O at 1.79–2.19 Å
   Bi: 4 O at 2.13–2.29 Å
   O: 1 Fe at 1.79–2.19 Å, 0 to 1 Bi at 2.13–2.29 Å, 1 La at 2.31–2.54 Å, 1 to 2 Ca at 2.34–3.01 Å
4) P1, 143.9 Å³ per formula unit, relative energy 95 meV/atom; a = 5.481 Å, b = 5.605 Å, c = 5.791 Å, α = 92.7 °, β = 111.2 °, γ = 116.3 °
   Ca: 7 O at 2.33–3.02 Å
   La: 6 O at 2.36–2.49 Å
   Fe: 5 O at 1.81–1.93 Å
   Bi: 5 O at 2.07–2.66 Å
   O: 0 to 1 Fe at 1.81–1.93 Å, 1 to 2 Ca at 2.33–3.02 Å, 1 La at 2.36–2.49 Å, 0 to 1 Bi at 2.07–2.66 Å
5) P1, 140.3 Å³ per formula unit, relative energy 132 meV/atom; a = 5.348 Å, b = 5.788 Å, c = 6.022 Å, α = 61.7 °, β = 63.9 °, γ = 63.2 °
   Ca: 7 O at 2.38–2.93 Å
   La: 6 O at 2.31–2.44 Å
   Fe: 6 O at 1.84–2.19 Å
   Bi: 4 O at 2.17–2.28 Å
   O: 1 Fe at 1.84–2.19 Å, 0 to 1 Bi at 2.17–2.28 Å, 1 to 2 Ca at 2.38–2.93 Å, 1 La at 2.31–2.44 Å

## Polymorphs of La2Bi2O7

1) P2_1, 169.5 Å³ per formula unit, energy above the lowest 39 meV/atom; a = 8.131 Å, b = 5.989 Å, c = 14.211 Å, β = 101.6 °
   La: 7 to 10 O at 2.36–3.40 Å
   Bi: 5 to 6 O at 2.02–2.60 Å
   O: 1 to 2 Bi at 2.02–2.60 Å, 1 to 4 La at 2.36–3.40 Å

2) Imma, 170.5 Å³ per formula unit, energy above the lowest 0 meV/atom; a = 7.716 Å, b = 7.969 Å, c = 11.090 Å
   La: 8 O at 2.34–2.82 Å
   Bi: 6 O at 2.08–2.35 Å
   O: 0 to 2 Bi at 2.08–2.35 Å, 2 to 4 La at 2.34–2.82 Å

## Crystal structures (±0.05 eV per atom)

### LaBi3
Space group Pm-3m (No. 221), 4 atoms in the conventional cell
Cell: a = 4.950 Å
La ×1; neighbours 12 Bi at 3.50 Å, 6 La at 4.95 Å
Bi ×3; neighbours 8 Bi at 3.50 Å, 4 La at 3.50 Å
Volume 121.3 Å³ per formula unit, formation energy -2.55 eV per formula unit

### LaBi
Space group Fm-3m (No. 225), 8 atoms in the conventional cell
Cell: a = 6.561 Å
La ×4; neighbours 6 Bi at 3.28 Å, 12 La at 4.64 Å
Bi ×4; neighbours 6 La at 3.28 Å
Volume 70.6 Å³ per formula unit, formation energy -2.50 eV per formula unit

### Mg6LaBi
Space group Amm2 (No. 38), 16 atoms in the conventional cell
Cell: a = 4.986 Å, b = 6.563 Å, c = 12.660 Å
La ×2; neighbours 14 Mg at 3.33–4.33 Å, 2 Bi at 3.34 Å, 2 La at 4.99 Å
Mg ×4; neighbours 6 Mg at 2.94–3.38 Å, 2 Bi at 3.19 Å, 2 La at 3.56–3.59 Å
Mg ×2; neighbours 8 Mg at 3.12–3.27 Å, 2 La at 3.33 Å
Mg ×4; neighbours 7 Mg at 3.04–3.33 Å, 1 Bi at 3.07 Å, 2 La at 3.34 Å
Mg ×2; neighbours 8 Mg at 3.12–3.38 Å, 2 Bi at 3.40 Å, 4 La at 4.33 Å
Bi ×2; neighbours 8 Mg at 3.07–3.40 Å, 2 La at 3.34 Å
Volume 207.1 Å³ per formula unit, formation energy -1.08 eV per formula unit

## Polymorphs of Ba2MgLaBiO6 (±7 kJ/mol)

1) P1, 202.4 Å³ per formula unit, relative energy 0.0 kJ/mol; a = 5.792 Å, b = 5.874 Å, c = 7.215 Å, α = 71.0 °, β = 69.8 °, γ = 63.9 °
   Ba: 7 to 8 O at 2.49–3.43 Å
   La: 6 O at 2.21–2.73 Å
   Mg: 4 O at 1.93–2.04 Å
   Bi: 3 O at 2.02–2.07 Å
   O: 0 to 1 Bi at 2.02–2.07 Å, 1 to 3 Ba at 2.49–3.43 Å, 1 La at 2.21–2.73 Å, 0 to 1 Mg at 1.93–2.04 Å
2) P1, 212.5 Å³ per formula unit, relative energy 47.9 kJ/mol; a = 6.155 Å, b = 6.409 Å, c = 6.602 Å, α = 76.9 °, β = 63.2 °, γ = 66.4 °
   Ba: 6 O at 2.48–3.15 Å
   La: 6 O at 2.27–2.73 Å
   Mg: 4 O at 1.90–2.05 Å
   Bi: 4 O at 2.08–2.68 Å
   O: 0 to 1 Mg at 1.90–2.05 Å, 0 to 1 Bi at 2.08–2.68 Å, 1 La at 2.27–2.73 Å, 1 to 3 Ba at 2.48–3.15 Å